Relaxed crystal structures (calculated, ±3 kJ/mol per atom)

Mn7V5O16
Space group Pnnm (No. 58), 56 atoms in the conventional cell
Cell: a = 8.650 Å, b = 12.096 Å, c = 5.919 Å
Mn ×4 at 0.6196 0.6245 0.5000; neighbours 4 O at 2.03 Å
Mn ×4 at 0.6238 0.1289 0.5000; neighbours 4 O at 2.01–2.03 Å
Mn ×4 at 0.9971 0.7510 0.5000; neighbours 6 O at 2.11–2.19 Å
Mn ×2 at 0.5000 0.5000 0.0000; neighbours 6 O at 1.95–2.16 Å
V ×8 at 0.7453 0.8793 0.2518; neighbours 6 O at 1.98–2.02 Å
V ×2 at 0.5000 0.0000 0.0000; neighbours 6 O at 1.98–2.03 Å
O ×8 at 0.9764 0.8853 0.7287; neighbours 3 Mn at 1.95–2.12 Å, 1 V at 2.00 Å
O ×8 at 0.9828 0.3821 0.7296; neighbours 2 V at 1.98 Å, 2 Mn at 2.02–2.11 Å
O ×4 at 0.7457 0.7675 0.5000; neighbours 2 V at 2.00 Å, 2 Mn at 2.05–2.18 Å
O ×4 at 0.7657 0.4921 0.5000; neighbours 3 V at 2.02 Å, 1 Mn at 2.04 Å
O ×4 at 0.7505 0.9894 0.5000; neighbours 2 V at 1.98 Å, 2 Mn at 2.01–2.16 Å
O ×4 at 0.7510 0.2699 0.5000; neighbours 2 V at 1.99 Å, 2 Mn at 2.03–2.19 Å
Volume 309.7 Å³ per formula unit, formation energy -6266 kJ/mol

Na3SmCl6
Space group Fm-3m (No. 225), 40 atoms in the conventional cell
Cell: a = 10.576 Å
Na ×8 at 0.7500 0.7500 0.7500
Na ×4 at 0.5000 0.5000 0.5000; neighbours 6 Cl at 2.64 Å
Sm ×4 at 0.0000 0.0000 0.0000; neighbours 6 Cl at 2.65 Å
Cl ×24 at 0.2503 0.5000 0.5000; neighbours 1 Na at 2.64 Å, 1 Sm at 2.65 Å
Volume 295.8 Å³ per formula unit, formation energy -2075 kJ/mol